# JI3, J = Ti, Zr and Hf, space group P-62m (No. 189) (calculated, ±0.03 eV/atom)

TiI3: a 7.055 Å; c 6.430 Å; volume per formula unit 138.6 Å³; J–I distance 2.74 Å; formation energy -0.932 eV/atom. ZrI3: a 7.216 Å; c 6.602 Å; volume per formula unit 148.9 Å³; J–I distance 2.86 Å; formation energy -1.095 eV/atom. HfI3: a 7.216 Å; c 6.514 Å; volume per formula unit 146.9 Å³; J–I distance 2.85 Å; formation energy -1.008 eV/atom.

# NbJP, J = Cr, Fe, Co and Ni, space group Pnma (No. 62) (±1.2 kcal/mol per atom)

| compound | a (Å) | b (Å) | c (Å) | volume per formula unit (Å³) | formation energy from the elements (kcal/mol) |
| --- | --- | --- | --- | --- | --- |
| NbCrP | 6.243 | 3.517 | 7.372 | 40.5 | -55 |
| NbFeP | 6.130 | 3.578 | 6.954 | 38.1 | -63 |
| NbCoP | 6.092 | 3.582 | 6.968 | 38.0 | -66 |
| NbNiP | 6.095 | 3.575 | 7.071 | 38.5 | -64 |

# RNbP3O12, R = Ti, Zr and Hf, space group R3c (No. 161) (±0.03 eV/atom)

compound   a (Å)  c (Å)   volume per formula unit (Å³)  R–O distance (Å)  formation energy (eV/atom)
TiNbP3O12  8.577  21.881  232.4                         1.90              -2.742
ZrNbP3O12  8.772  22.318  247.9                         2.04              -2.858
HfNbP3O12  8.751  22.331  246.8                         2.03              -2.878

# ZNiAs, Z = V, Nb and Ta, space group Pnma (No. 62) (±0.05 eV/atom)

- VNiAs: a 6.067 Å, b 3.617 Å, c 7.083 Å, Z–As distance 2.53 Å, energy of formation -0.520 eV/atom
- NbNiAs: a 6.276 Å, b 3.696 Å, c 7.264 Å, Z–As distance 2.67 Å, energy of formation -0.664 eV/atom
- TaNiAs: a 6.264 Å, b 3.657 Å, c 7.307 Å, Z–As distance 2.67 Å, energy of formation -0.541 eV/atom

# JP2, J = Ti, Zr and Hf, space group Pnma (No. 62)

- TiP2: a 6.152 Å, b 3.335 Å, c 8.222 Å, formation energy from the elements -0.861 eV/atom
- ZrP2: a 6.465 Å, b 3.505 Å, c 8.715 Å, formation energy from the elements -1.088 eV/atom
- HfP2: a 6.448 Å, b 3.491 Å, c 8.628 Å, formation energy from the elements -1.042 eV/atom

# XPdSi, X = Ti, Zr and Hf, space group Pnma (No. 62) (±0.05 eV per atom)

- TiPdSi: a 6.315 Å, b 3.760 Å, c 7.362 Å, formation energy -2.60 eV per formula unit
- ZrPdSi: a 6.593 Å, b 3.872 Å, c 7.573 Å, formation energy -3.18 eV per formula unit
- HfPdSi: a 6.540 Å, b 3.854 Å, c 7.522 Å, formation energy -3.06 eV per formula unit